Crystal structures (computed, ±0.05 eV/atom)

### NaMg14Ti
Space group P-6m2 (No. 187), 16 atoms in the conventional cell
Cell: a = 6.410 Å, c = 10.182 Å
Na ×1 at 0.0000 0.0000 0.5000; neighbours 12 Mg at 3.20 Å
Mg ×3 at 0.0013 0.5007 0.0000; neighbours 10 Mg at 3.08–3.22 Å, 2 Ti at 3.21 Å
Mg ×3 at 0.0042 0.5021 0.5000; neighbours 10 Mg at 3.15–3.25 Å, 2 Na at 3.21 Å
Mg ×6 at 0.1638 0.8362 0.2411; neighbours 1 Ti at 3.06 Å, 10 Mg at 3.08–3.26 Å, 1 Na at 3.20 Å
Mg ×2 at 0.6667 0.3333 0.2507; neighbours 12 Mg at 3.15–3.21 Å
Ti ×1 at 0.0000 0.0000 0.0000; neighbours 12 Mg at 3.06–3.21 Å
Volume 362.3 Å³ per formula unit, formation energy 0.068 eV/atom
Same arrangement of atoms: Mg14VW, KMg14Cu, RbMg14Ti, Mg14ZrSn

---

### Sn5Te3O18
Space group C2 (No. 5), 104 atoms in the conventional cell
Cell: a = 14.816 Å, b = 8.940 Å, c = 11.048 Å, β = 98.35 °
Sn ×4 at 0.3477 0.6281 0.5067; neighbours 6 O at 2.00–2.14 Å
Sn ×4 at 0.3318 0.3882 0.9339; neighbours 6 O at 1.92–2.21 Å
Sn ×4 at 0.1170 0.3114 0.7875; neighbours 6 O at 1.98–2.25 Å
Sn ×4 at 0.1687 0.6718 0.2944; neighbours 6 O at 1.99–2.14 Å
Sn ×2 at 0.0000 0.7751 0.5000; neighbours 6 O at 1.93–2.29 Å
Sn ×2 at 0.0000 0.1998 0.0000; neighbours 6 O at 1.94–2.10 Å
Te ×4 at 0.8340 0.4697 0.4687; neighbours 6 O at 1.88–1.99 Å
Te ×4 at 0.5275 0.4746 0.7383; neighbours 5 O at 1.93–2.37 Å
Te ×4 at 0.8339 0.5223 0.9690; neighbours 5 O at 1.85–1.98 Å
O ×4 at 0.7460 0.5943 0.3797; neighbours 1 Te at 1.88 Å, 1 Sn at 2.02 Å
O ×4 at 0.8997 0.1224 0.3417; neighbours 1 Te at 1.99 Å, 2 Sn at 2.08–2.20 Å
O ×4 at 0.9176 0.3789 0.0405; neighbours 1 Te at 1.88 Å, 2 Sn at 2.10–2.13 Å
O ×4 at 0.6019 0.5626 0.0030; neighbours 2 Sn at 1.92–1.94 Å
O ×4 at 0.8866 0.5186 0.8244; neighbours 1 Te at 1.88 Å, 1 Sn at 1.99 Å
O ×4 at 0.9248 0.8085 0.3442; neighbours 1 Te at 1.93 Å, 1 Sn at 1.93 Å
O ×4 at 0.0000 0.2050 0.1892; neighbours 2 Sn at 2.03–2.09 Å, 1 Te at 2.27 Å
O ×4 at 0.2095 0.4955 0.8714; neighbours 1 Te at 1.98 Å, 2 Sn at 2.08–2.25 Å
O ×4 at 0.9029 0.3240 0.5659; neighbours 1 Te at 1.89 Å, 1 Sn at 2.00 Å
O ×4 at 0.7590 0.5038 0.5998; neighbours 1 Te at 1.97 Å, 2 Sn at 2.10–2.14 Å
O ×4 at 0.1035 0.8487 0.2139; neighbours 2 Sn at 1.99–2.04 Å, 1 Te at 2.37 Å
O ×4 at 0.7629 0.2943 0.4082; neighbours 1 Te at 1.95 Å, 2 Sn at 2.05–2.14 Å
O ×4 at 0.0909 0.4604 0.6540; neighbours 1 Te at 1.88 Å, 1 Sn at 1.98 Å
O ×4 at 0.1128 0.7022 0.9762; neighbours 1 Te at 1.85 Å, 1 Sn at 2.05 Å
O ×4 at 0.7341 0.4058 0.9100; neighbours 1 Te at 1.85 Å, 1 Sn at 2.11 Å
O ×4 at 0.2568 0.7128 0.1606; neighbours 3 Sn at 2.07–2.21 Å
O ×4 at 0.0930 0.6318 0.4403; neighbours 1 Te at 1.99 Å, 2 Sn at 2.06–2.12 Å
O ×4 at 0.5606 0.4772 0.4131; neighbours 1 Te at 1.97 Å, 2 Sn at 2.02–2.29 Å
Volume 362.0 Å³ per formula unit, formation energy -1.398 eV/atom